## Crystal structures (calculated, from a machine-learned potential, ±3 kJ/mol per atom)

### TiGe2O6
Space group C2/c (No. 15), 36 atoms in the conventional cell
Cell: a = 9.901 Å, b = 8.842 Å, c = 5.529 Å, β = 109.88 °
Ti ×4 at 0.0000 0.1019 0.2500; neighbours 6 O at 1.81–2.09 Å
Ge ×8 at 0.2045 0.4141 0.2555; neighbours 4 O at 1.72–1.76 Å
O ×8 at 0.1338 0.4777 0.9433; neighbours 2 Ge at 1.72 Å
O ×8 at 0.1425 0.7708 0.7441; neighbours 1 Ge at 1.74 Å, 1 Ti at 1.81 Å
O ×8 at 0.3925 0.4313 0.3735; neighbours 1 Ge at 1.76 Å, 2 Ti at 2.01–2.09 Å
Volume 113.8 Å³ per formula unit, formation energy -2057 kJ/mol

### NiNb3P6O24
Space group P1 (No. 1), 34 atoms in the conventional cell
Cell: a = 8.421 Å, b = 8.465 Å, c = 8.768 Å, α = 61.54 °, β = 89.78 °, γ = 60.51 °
Nb ×1 at 0.8564 0.2844 0.5706; neighbours 6 O at 1.93–2.00 Å
Nb ×1 at 0.6419 0.7159 0.9260; neighbours 6 O at 1.92–1.97 Å
Nb ×1 at 0.3605 0.2742 0.0858; neighbours 6 O at 1.91–2.00 Å
Ni ×1 at 0.1493 0.7058 0.4398; neighbours 6 O at 1.87–2.03 Å
P ×1 at 0.9732 0.5107 0.7423; neighbours 4 O at 1.50–1.54 Å
P ×1 at 0.5222 0.2203 0.7453; neighbours 4 O at 1.48–1.55 Å
P ×1 at 0.2528 0.7759 0.7381; neighbours 4 O at 1.51–1.55 Å
P ×1 at 0.7623 0.2072 0.2529; neighbours 4 O at 1.47–1.55 Å
P ×1 at 0.4571 0.7755 0.2603; neighbours 4 O at 1.50–1.55 Å
P ×1 at 0.0315 0.5141 0.2540; neighbours 4 O at 1.49–1.54 Å
O ×1 at 0.8735 0.6341 0.0789; neighbours 1 P at 1.54 Å, 1 Nb at 1.97 Å
O ×1 at 0.7047 0.4241 0.0798; neighbours 1 P at 1.54 Å, 1 Nb at 1.93 Å
O ×1 at 0.9659 0.3549 0.7033; neighbours 1 P at 1.54 Å, 1 Nb at 1.94 Å
O ×1 at 0.5001 0.7909 0.0844; neighbours 1 P at 1.54 Å, 1 Nb at 1.96 Å
O ×1 at 0.7822 0.6333 0.7726; neighbours 1 P at 1.53 Å, 1 Nb at 1.94 Å
O ×1 at 0.9930 0.6796 0.5905; neighbours 1 P at 1.50 Å, 1 Ni at 1.88 Å
O ×1 at 0.6915 0.2472 0.7178; neighbours 1 P at 1.55 Å, 1 Nb at 1.93 Å
O ×1 at 0.5942 0.9985 0.7763; neighbours 1 P at 1.54 Å, 1 Nb at 1.92 Å
O ×1 at 0.4082 0.8107 0.7732; neighbours 1 P at 1.54 Å, 1 Nb at 1.94 Å
O ×1 at 0.7443 0.2439 0.4104; neighbours 1 P at 1.55 Å, 1 Nb at 1.94 Å
O ×1 at 0.9522 0.0300 0.2807; neighbours 1 P at 1.47 Å, 1 Ni at 2.03 Å
O ×1 at 0.6444 0.5979 0.4172; neighbours 1 P at 1.53 Å, 1 Nb at 2.00 Å
O ×1 at 0.3443 0.3871 0.5907; neighbours 1 P at 1.48 Å, 1 Ni at 1.99 Å
O ×1 at 0.0602 0.9760 0.7030; neighbours 1 P at 1.55 Å, 1 Nb at 1.96 Å
O ×1 at 0.2704 0.7520 0.5779; neighbours 1 P at 1.51 Å, 1 Ni at 1.87 Å
O ×1 at 0.5965 0.1816 0.2265; neighbours 1 P at 1.55 Å, 1 Nb at 1.91 Å
O ×1 at 0.4023 0.9922 0.2348; neighbours 1 P at 1.55 Å, 1 Nb at 1.93 Å
O ×1 at 0.2990 0.7392 0.2813; neighbours 1 P at 1.50 Å, 1 Ni at 1.89 Å
O ×1 at 0.0049 0.3455 0.4060; neighbours 1 P at 1.54 Å, 1 Nb at 1.96 Å
O ×1 at 0.2223 0.3784 0.2281; neighbours 1 P at 1.54 Å, 1 Nb at 1.93 Å
O ×1 at 0.5000 0.2002 0.9263; neighbours 1 P at 1.53 Å, 1 Nb at 1.96 Å
O ×1 at 0.0215 0.6748 0.2886; neighbours 1 P at 1.49 Å, 1 Ni at 1.90 Å
O ×1 at 0.2874 0.5775 0.9131; neighbours 1 P at 1.52 Å, 1 Nb at 2.00 Å
O ×1 at 0.1297 0.3665 0.9234; neighbours 1 P at 1.53 Å, 1 Nb at 1.97 Å
Volume 456.0 Å³ per formula unit, formation energy -8154 kJ/mol

### MgBr2
Space group P-3m1 (No. 164), 3 atoms in the conventional cell
Cell: a = 3.813 Å, c = 6.254 Å
Mg ×1 at 0.0000 0.0000 0.0000; neighbours 6 Br at 2.66 Å
Br ×2 at 0.3333 0.6667 0.2378; neighbours 3 Mg at 2.66 Å
Volume 78.7 Å³ per formula unit, formation energy -512 kJ/mol

### LiFeBO3
Space group P-1 (No. 2), 12 atoms in the conventional cell
Cell: a = 5.061 Å, b = 5.151 Å, c = 5.824 Å, α = 91.12 °, β = 113.83 °, γ = 119.24 °
Li ×2 at 0.4454 0.3793 0.6781; neighbours 4 O at 1.90–2.01 Å
Fe ×2 at 0.8330 0.2539 0.2378; neighbours 5 O at 1.97–2.32 Å
B ×2 at 0.8143 0.0792 0.7428; neighbours 3 O at 1.36–1.39 Å
O ×2 at 0.0449 0.3175 0.6847; neighbours 1 B at 1.39 Å, 1 Li at 1.91 Å, 2 Fe at 1.97–2.32 Å
O ×2 at 0.6152 0.1297 0.8232; neighbours 1 B at 1.39 Å, 1 Li at 1.91 Å, 2 Fe at 2.03–2.13 Å
O ×2 at 0.7684 0.7947 0.7078; neighbours 1 B at 1.36 Å, 2 Li at 1.90–2.01 Å, 1 Fe at 2.05 Å
Volume 58.3 Å³ per formula unit, formation energy -1299 kJ/mol


## Crystal structures (±0.05 eV/atom)

### GaV3N
Space group Cmcm (No. 63), 20 atoms in the conventional cell
Cell: a = 2.954 Å, b = 10.232 Å, c = 7.894 Å
V ×4 at 0.5000 0.0335 0.2500; neighbours 2 N at 2.00 Å, 3 Ga at 2.61–2.97 Å, 10 V at 2.76–2.95 Å
V ×8 at 0.5000 0.3729 0.4594; neighbours 2 N at 1.99 Å, 3 Ga at 2.58 Å, 5 V at 2.68–2.89 Å
Ga ×4 at 0.0000 0.2433 0.2500; neighbours 9 V at 2.58–2.97 Å, 2 Ga at 2.95 Å
N ×4 at 0.5000 0.0000 0.5000; neighbours 6 V at 1.99 Å
Volume 59.6 Å³ per formula unit, formation energy −0.717 eV/atom

---

### Tl2PO4
Space group P2_1/m (No. 11), 28 atoms in the conventional cell
Cell: a = 8.204 Å, b = 5.382 Å, c = 10.154 Å, β = 91.00 °
Tl ×2 at 0.3550 0.7500 0.5202; neighbours 5 O at 2.51–2.85 Å
Tl ×2 at 0.1708 0.2500 0.0563; neighbours 5 O at 2.48–2.94 Å
Tl ×2 at 0.5463 0.2500 0.8389; neighbours 5 O at 2.56–2.93 Å
Tl ×2 at 0.9180 0.7500 0.3284; neighbours 8 O at 2.19–3.02 Å
P ×2 at 0.2671 0.7500 0.8438; neighbours 4 O at 1.52–1.56 Å
P ×2 at 0.1072 0.2500 0.3825; neighbours 4 O at 1.54 Å
O ×4 at 0.2592 0.9843 0.7527; neighbours 1 P at 1.56 Å, 3 Tl at 2.19–2.88 Å
O ×4 at 0.1165 0.4810 0.2922; neighbours 1 P at 1.55 Å, 2 Tl at 2.21–2.74 Å
O ×2 at 0.4363 0.7500 0.9092; neighbours 1 P at 1.53 Å, 3 Tl at 2.56–2.93 Å
O ×2 at 0.9492 0.2500 0.4619; neighbours 1 P at 1.54 Å, 4 Tl at 2.37–3.02 Å
O ×2 at 0.1312 0.7500 0.9441; neighbours 1 P at 1.52 Å, 3 Tl at 2.48–2.94 Å
O ×2 at 0.2458 0.2500 0.4877; neighbours 1 P at 1.55 Å, 3 Tl at 2.32–2.85 Å
Volume 112.1 Å³ per formula unit, formation energy −1.735 eV/atom